# Relaxed crystal structures (calculated, machine-learned potential, ±1.2 kcal/mol per atom)

Mg14FeBi
Space group Amm2 (No. 38), 32 atoms in the conventional cell
Cell: a = 10.203 Å, b = 6.356 Å, c = 10.889 Å
Mg ×2 at 0.0000 0.5000 0.6661; neighbours 12 Mg at 3.15–3.18 Å
Mg ×2 at 0.0000 0.0000 0.6652; neighbours 12 Mg at 3.11–3.22 Å
Mg ×4 at 0.5000 0.2496 0.9146; neighbours 8 Mg at 3.08–3.18 Å, 2 Bi at 3.10–3.20 Å, 2 Fe at 3.15 Å
Mg ×4 at 0.0000 0.2526 0.9174; neighbours 12 Mg at 3.09–3.21 Å
Mg ×8 at 0.2572 0.2412 0.0846; neighbours 1 Fe at 3.04 Å, 10 Mg at 3.07–3.29 Å, 1 Bi at 3.12 Å
Mg ×4 at 0.2583 0.5000 0.8298; neighbours 1 Fe at 3.05 Å, 11 Mg at 3.08–3.23 Å
Mg ×4 at 0.2440 0.0000 0.8365; neighbours 11 Mg at 3.09–3.20 Å, 1 Bi at 3.18 Å
Fe ×2 at 0.5000 0.5000 0.6644; neighbours 10 Mg at 3.04–3.15 Å, 2 Bi at 3.18 Å
Bi ×2 at 0.5000 0.0000 0.6700; neighbours 10 Mg at 3.10–3.20 Å, 2 Fe at 3.18 Å
Volume 353.1 Å³ per formula unit, formation energy 21 kcal/mol

CoH8C6N6O2
Space group P-1 (No. 2), 23 atoms in the conventional cell
Cell: a = 6.366 Å, b = 7.047 Å, c = 7.051 Å, α = 62.22 °, β = 65.53 °, γ = 65.64 °
Co ×1 at 0.5000 0.0000 0.0000; neighbours 2 O at 2.06 Å, 4 N at 2.11 Å
H ×2 at 0.7104 0.7492 0.7461; neighbours 1 O at 0.98 Å
H ×2 at 0.3950 0.8385 0.5964; neighbours 1 C at 1.09 Å
H ×2 at 0.3938 0.5968 0.8452; neighbours 1 C at 1.09 Å
H ×2 at 0.1974 0.8605 0.8565; neighbours 1 C at 1.09 Å
C ×2 at 0.8600 0.2627 0.5681; neighbours 2 N at 1.16–1.31 Å
C ×2 at 0.8606 0.5676 0.2603; neighbours 2 N at 1.16–1.31 Å
C ×2 at 0.3740 0.7759 0.7751; neighbours 3 H at 1.09 Å, 1 O at 1.43 Å
N ×2 at 0.9817 0.3737 0.3730; neighbours 2 C at 1.31 Å
N ×2 at 0.7637 0.1545 0.7424; neighbours 1 C at 1.16 Å, 1 Co at 2.11 Å
N ×2 at 0.7648 0.7407 0.1508; neighbours 1 C at 1.16 Å, 1 Co at 2.11 Å
O ×2 at 0.5470 0.8223 0.8149; neighbours 1 H at 0.98 Å, 1 C at 1.43 Å, 1 Co at 2.06 Å
Volume 245.1 Å³ per formula unit, formation energy −51 kcal/mol

CeCu9Sn4
Space group I4/mcm (No. 140), 56 atoms in the conventional cell
Cell: a = 8.969 Å, c = 11.768 Å
Ce ×4 at 0.5000 0.5000 0.2500; neighbours 16 Cu at 3.46–3.78 Å, 8 Sn at 3.55 Å
Cu ×16 at 0.1984 0.6984 0.6465; neighbours 6 Cu at 2.40–3.05 Å, 4 Sn at 2.82–2.94 Å, 2 Ce at 3.46 Å
Cu ×4 at 0.0000 0.5000 0.5000; neighbours 8 Cu at 2.47–3.05 Å, 4 Sn at 2.54 Å
Cu ×16 at 0.1031 0.6031 0.1777; neighbours 8 Cu at 2.40–2.86 Å, 2 Sn at 2.69 Å, 2 Ce at 3.78 Å
Sn ×16 at 0.0364 0.2195 0.5000; neighbours 7 Cu at 2.54–2.94 Å, 3 Sn at 2.82–3.10 Å, 2 Ce at 3.55 Å
Volume 236.7 Å³ per formula unit, formation energy −23 kcal/mol

MgMn2P2O8
Space group Amm2 (No. 38), 26 atoms in the conventional cell
Cell: a = 6.337 Å, b = 5.526 Å, c = 8.323 Å
Mg ×2 at 0.0000 0.5000 0.1559; neighbours 4 O at 1.99–2.07 Å
Mn ×4 at 0.2669 0.5000 0.4919; neighbours 6 O at 2.06–2.31 Å
P ×2 at 0.0000 0.5000 0.8340; neighbours 4 O at 1.50–1.58 Å
P ×2 at 0.5000 0.5000 0.1276; neighbours 4 O at 1.53–1.55 Å
O ×4 at 0.0000 0.7209 0.9545; neighbours 1 P at 1.58 Å, 1 Mg at 2.07 Å, 2 Mn at 2.31 Å
O ×4 at 0.2976 0.5000 0.2322; neighbours 1 P at 1.55 Å, 1 Mg at 1.99 Å, 1 Mn at 2.17 Å
O ×4 at 0.8040 0.5000 0.7336; neighbours 1 P at 1.50 Å, 1 Mn at 2.06 Å
O ×4 at 0.5000 0.7271 0.0231; neighbours 1 P at 1.53 Å, 2 Mn at 2.13 Å
Volume 145.7 Å³ per formula unit, formation energy −775 kcal/mol

* * *

# Relaxed crystal structures (±0.07 eV/atom)

CuEuDyS3
Space group Pnma (No. 62), 24 atoms in the conventional cell
Cell: a = 10.132 Å, b = 3.911 Å, c = 12.776 Å
Eu ×4 at 0.7263 0.2500 0.9992
Dy ×4 at 0.4852 0.2500 0.2583
Cu ×4 at 0.2638 0.2500 0.7769
S ×4 at 0.4502 0.2500 0.8839
S ×4 at 0.0873 0.2500 0.8932
S ×4 at 0.2389 0.2500 0.1714
Volume 126.6 Å³ per formula unit, formation energy -1.980 eV/atom

Li2TiP5O15
Space group P2/c (No. 13), 46 atoms in the conventional cell
Cell: a = 5.240 Å, b = 11.072 Å, c = 12.868 Å, β = 111.55 °
Li ×4 at 0.9534 0.5332 0.0934
Ti ×2 at 0.0000 0.0000 0.0000
P ×4 at 0.5053 0.4078 0.1389
P ×2 at 0.0000 0.9772 0.7500
P ×4 at 0.5701 0.8418 0.5778
O ×4 at 0.3152 0.1117 0.5039
O ×4 at 0.7481 0.8867 0.7004
O ×2 at 0.5000 0.3446 0.2500
O ×4 at 0.9581 0.9537 0.3410
O ×4 at 0.3790 0.2987 0.4123
O ×4 at 0.2763 0.1331 0.0577
O ×4 at 0.2189 0.5650 0.5640
O ×4 at 0.7123 0.4952 0.6669
Volume 347.2 Å³ per formula unit, formation energy -2.569 eV/atom

Th2Al
Space group I4/mcm (No. 140), 12 atoms in the conventional cell
Cell: a = 7.640 Å, c = 5.742 Å
Th ×8 at 0.6582 0.1582 0.0000
Al ×4 at 0.5000 0.5000 0.2500
Volume 83.8 Å³ per formula unit, formation energy -0.313 eV/atom
Same arrangement of atoms: Th2Pd, Th2Hg, Hf2Al, Th2Ag

SrCaMgSi2O7
Space group P2_1 (No. 4), 24 atoms in the conventional cell
Cell: a = 5.054 Å, b = 7.915 Å, c = 7.876 Å, β = 90.96 °
Sr ×2 at 0.4882 0.1652 0.4126
Ca ×2 at 0.5023 0.8243 0.0850
Mg ×2 at 0.9967 0.4987 0.2473
Si ×2 at 0.0561 0.3607 0.6195
Si ×2 at 0.0688 0.6408 0.8981
O ×2 at 0.8246 0.9986 0.2399
O ×2 at 0.1906 0.4204 0.4442
O ×2 at 0.2206 0.5818 0.0708
O ×2 at 0.7855 0.3131 0.1616
O ×2 at 0.7931 0.6892 0.3218
O ×2 at 0.7400 0.3610 0.6217
O ×2 at 0.7528 0.6461 0.8991
Volume 157.5 Å³ per formula unit, formation energy -3.376 eV/atom